Crystal structures (computed, ±0.05 eV/atom)

LaAg3Al2
Space group P6/mmm (No. 191), 6 atoms in the conventional cell
Cell: a = 5.720 Å, c = 4.219 Å
La ×1 at 0.0000 0.0000 0.0000; neighbours 6 Al at 3.30 Å, 12 Ag at 3.55 Å, 2 La at 4.22 Å
Al ×2 at 0.6667 0.3333 0.0000; neighbours 6 Ag at 2.68 Å, 3 La at 3.30 Å
Ag ×3 at 0.0000 0.5000 0.5000; neighbours 4 Al at 2.68 Å, 4 Ag at 2.86 Å, 4 La at 3.55 Å
Volume 119.6 Å³ per formula unit, formation energy -0.255 eV/atom
Same arrangement of atoms: CePt3Al2, PrNi3Al2, ThNi3Al2, DyCu2In3

---

InMo3Se3
Space group P6_3/m (No. 176), 14 atoms in the conventional cell
Cell: a = 8.808 Å, c = 4.484 Å
In ×2 at 0.3333 0.6667 0.2500; neighbours 9 Se at 3.34–3.38 Å
Mo ×6 at 0.1545 0.9662 0.2500; neighbours 4 Se at 2.61–2.69 Å, 6 Mo at 2.65–2.71 Å
Se ×6 at 0.9316 0.6285 0.2500; neighbours 4 Mo at 2.61–2.69 Å, 3 In at 3.34–3.38 Å
Volume 150.6 Å³ per formula unit, formation energy -0.488 eV/atom
Same arrangement of atoms: BaMo3Se3

---

Au3Ge
Space group P-6m2 (No. 187), 4 atoms in the conventional cell
Cell: a = 2.890 Å, c = 9.426 Å
Ge ×1 at 0.6667 0.3333 0.5000; neighbours 6 Au at 2.88 Å
Au ×1 at 0.6667 0.3333 0.0000; neighbours 12 Au at 2.89 Å
Au ×2 at 0.3333 0.6667 0.7496; neighbours 3 Ge at 2.88 Å, 9 Au at 2.89 Å
Volume 68.2 Å³ per formula unit, formation energy 0.150 eV/atom